Relaxed crystal structures (calculated, ±0.05 eV/atom)

Y3Rh3Ga8
Space group Immm (No. 71), 28 atoms in the conventional cell
Cell: a = 4.150 Å, b = 9.710 Å, c = 12.252 Å
Y ×2 at 0.5000 0.5000 0.5000; neighbours 12 Ga at 3.13–3.21 Å, 4 Rh at 3.40 Å, 4 Y at 4.03–4.15 Å
Y ×4 at 0.5000 0.5000 0.1713; neighbours 4 Rh at 2.95–3.02 Å, 12 Ga at 3.01–3.75 Å, 4 Y at 4.03–4.20 Å
Ga ×8 at 0.5000 0.2159 0.3788; neighbours 3 Rh at 2.55–2.57 Å, 4 Ga at 2.62–2.97 Å, 4 Y at 3.01–3.75 Å
Ga ×8 at 0.0000 0.6313 0.6704; neighbours 1 Rh at 2.52 Å, 4 Ga at 2.55–2.68 Å, 5 Y at 3.11–3.58 Å
Rh ×2 at 0.0000 0.5000 0.0000; neighbours 4 Ga at 2.57 Å, 4 Y at 2.95 Å, 4 Rh at 3.00 Å
Rh ×4 at 0.0000 0.7768 0.5000; neighbours 6 Ga at 2.52–2.55 Å, 2 Rh at 3.00 Å, 4 Y at 3.02–3.40 Å
Volume 246.8 Å³ per formula unit, formation energy -0.799 eV/atom

Y2Rh3Ga9
Space group Cmcm (No. 63), 56 atoms in the conventional cell
Cell: a = 12.885 Å, b = 7.489 Å, c = 9.434 Å
Y ×8 at 0.6640 0.1663 0.7500; neighbours 11 Ga at 2.98–3.09 Å, 6 Rh at 3.40–3.44 Å, 3 Y at 4.23–4.35 Å
Ga ×8 at 0.5000 0.6668 0.4370; neighbours 3 Rh at 2.57–2.61 Å, 5 Ga at 2.77–2.82 Å, 2 Y at 3.02 Å
Ga ×8 at 0.3951 0.5568 0.7500; neighbours 2 Rh at 2.55 Å, 6 Ga at 2.70–2.78 Å, 2 Y at 3.02–3.09 Å
Ga ×16 at 0.3330 0.8321 0.9221; neighbours 3 Rh at 2.54–2.60 Å, 5 Ga at 2.71–2.91 Å, 3 Y at 2.98–3.09 Å
Ga ×4 at 0.5000 0.8733 0.7500; neighbours 2 Rh at 2.54 Å, 6 Ga at 2.71 Å, 2 Y at 3.05 Å
Rh ×4 at 0.5000 0.0000 0.0000; neighbours 8 Ga at 2.54–2.60 Å, 4 Y at 3.40 Å
Rh ×8 at 0.6715 0.5000 0.0000; neighbours 8 Ga at 2.54–2.61 Å, 4 Y at 3.41–3.44 Å
Volume 227.6 Å³ per formula unit, formation energy -0.808 eV/atom

YRh2Ga
Space group Fm-3m (No. 225), 16 atoms in the conventional cell
Cell: a = 6.378 Å
Y ×4 at 0.0000 0.0000 0.0000; neighbours 8 Rh at 2.76 Å, 6 Ga at 3.19 Å, 12 Y at 4.51 Å
Ga ×4 at 0.5000 0.5000 0.5000; neighbours 8 Rh at 2.76 Å, 6 Y at 3.19 Å
Rh ×8 at 0.7500 0.2500 0.2500; neighbours 4 Y at 2.76 Å, 4 Ga at 2.76 Å, 6 Rh at 3.19 Å
Volume 64.9 Å³ per formula unit, formation energy -0.845 eV/atom
Same arrangement of atoms: TaVMn2, YHoRh2

YbRh2Ga
Space group Fm-3m (No. 225), 16 atoms in the conventional cell
Cell: a = 6.314 Å
Yb ×4 at 0.0000 0.0000 0.0000; neighbours 8 Rh at 2.73 Å, 6 Ga at 3.16 Å, 12 Yb at 4.46 Å
Ga ×4 at 0.0000 0.0000 0.5000; neighbours 8 Rh at 2.73 Å, 6 Yb at 3.16 Å
Rh ×8 at 0.2500 0.2500 0.7500; neighbours 4 Ga at 2.73 Å, 4 Yb at 2.73 Å, 6 Rh at 3.16 Å
Volume 62.9 Å³ per formula unit, formation energy -0.749 eV/atom
Same arrangement of atoms: LiLuPt2, SmYRh2

Rh2ZnGa
Space group Fm-3m (No. 225), 16 atoms in the conventional cell
Cell: a = 5.964 Å
Zn ×4 at 0.5000 0.5000 0.5000; neighbours 8 Rh at 2.58 Å, 6 Ga at 2.98 Å
Ga ×4 at 0.0000 0.0000 0.0000; neighbours 8 Rh at 2.58 Å, 6 Zn at 2.98 Å
Rh ×8 at 0.2500 0.7500 0.7500; neighbours 4 Ga at 2.58 Å, 4 Zn at 2.58 Å, 6 Rh at 2.98 Å
Volume 53.0 Å³ per formula unit, formation energy -0.703 eV/atom
Same arrangement of atoms: Tm2PtAg, LiPt2Ge, ScHfRu2, Ho2OsCd

Zr6Rh7Ga16
Space group Fm-3m (No. 225), 116 atoms in the conventional cell
Cell: a = 12.251 Å
Zr ×24 at 0.0000 0.0000 0.1959; neighbours 8 Ga at 2.76–3.07 Å, 5 Rh at 3.13–3.73 Å, 4 Zr at 3.39 Å
Ga ×32 at 0.1220 0.6220 0.8780; neighbours 4 Rh at 2.59–2.67 Å, 6 Ga at 2.78–2.99 Å, 3 Zr at 3.07 Å
Ga ×32 at 0.8434 0.8434 0.1566; neighbours 3 Rh at 2.51 Å, 3 Zr at 2.76 Å, 3 Ga at 2.78 Å
Rh ×4 at 0.5000 0.0000 0.0000; neighbours 8 Ga at 2.59 Å, 6 Zr at 3.73 Å
Rh ×24 at 0.2500 0.7500 0.0000; neighbours 8 Ga at 2.51–2.67 Å, 4 Zr at 3.13 Å
Volume 459.7 Å³ per formula unit, formation energy -0.747 eV/atom
Same arrangement of atoms: Zr6Pt7Ga16, Ti6Fe7Al16, Hf6Pd7Ga16

RuGa
Space group Pm-3m (No. 221), 2 atoms in the conventional cell
Cell: a = 2.999 Å
Ga ×1 at 0.5000 0.5000 0.5000; neighbours 8 Ru at 2.60 Å, 6 Ga at 3.00 Å
Ru ×1 at 0.0000 0.0000 0.0000; neighbours 8 Ga at 2.60 Å, 6 Ru at 3.00 Å
Volume 27.0 Å³ per formula unit, formation energy -0.348 eV/atom
Same arrangement of atoms: PdCu, DyAg, YAg, HfCo

RuGa2
Space group Fddd (No. 70), 24 atoms in the conventional cell, origin choice 2
Cell: a = 4.721 Å, b = 8.151 Å, c = 8.695 Å
Ga ×16 at 0.8750 0.7051 0.8750; neighbours 5 Ru at 2.56–2.74 Å, 5 Ga at 2.58–2.77 Å
Ru ×8 at 0.8750 0.3750 0.8750; neighbours 10 Ga at 2.56–2.74 Å, 4 Ru at 3.20 Å
Volume 41.8 Å³ per formula unit, formation energy -0.487 eV/atom